# Lowest-energy products of mixtures of solids, 0 K (computed)

OsSe2 + 2 Ba ⟶ Os + 2 BaSe
Formation energies (kcal/mol): OsSe2 -20.7; Ba 0.0; Os 0.0; BaSe -110.4.
ΔE = 1×(0.0) + 2×(-110.4) − 1×(-20.7) − 2×(0.0) ≈ -200 ± 4 kcal/mol

CrBr3 + TcBr4: no products of lower energy found

Rb2Te + Ho: no products of lower energy found

WBr6 + 3 Hg ⟶ Hg2Br2 + HgBr2 + WBr2
Formation energies (kcal/mol): WBr6 -71; Hg 0; Hg2Br2 -46; HgBr2 -39; WBr2 -36.
ΔE = 1×(-46) + 1×(-39) + 1×(-36) − 1×(-71) − 3×(0) = -50 ± 5 kcal/mol

* * *

3 AgF + Lu -> 3 Ag + LuF3   -1071 ± 13 kJ/mol
3 PtS2 + 4 Ho -> 3 Pt + 2 Ho2S3   -1988 ± 40 kJ/mol
TmI3 + Pm -> PmI + TmI2   -109 ± 10 kJ/mol

* * *

Nd2S3 + RuS2: no products of lower energy found
HF + EuF3: no products of lower energy found
TlF + Hg: no products of lower energy found
ZrI4 + Bi: no products of lower energy found

* * *

3 PbTe + 2 Pr -> 3 Pb + Pr2Te3
Formation energies (kcal/mol): PbTe -16; Pr 0; Pb 0; Pr2Te3 -198.
ΔE = 3×(0) + 1×(-198) − 3×(-16) − 2×(0) = -150 ± 7 kcal/mol

2 SiSe2 + 3 Pt -> PtSe2 + 2 PtSiSe
Formation energies (kcal/mol): SiSe2 -36; Pt 0; PtSe2 -27; PtSiSe -48.
ΔE = 1×(-27) + 2×(-48) − 2×(-36) − 3×(0) = -51 ± 8 kcal/mol

MoS2 + Cs2S: no products of lower energy found

MoF6 + IrF4: no products of lower energy found

3 Cs2O + 2 Pm -> 6 Cs + Pm2O3
Formation energies (kcal/mol): Cs2O -81; Pm 0; Cs 0; Pm2O3 -438.
ΔE = 6×(0) + 1×(-438) − 3×(-81) − 2×(0) = -195 ± 5 kcal/mol

GeCl4 + KCl: no products of lower energy found

* * *

3 ThBr4 + 4 Ce ⟶ 3 Th + 4 CeBr3   -149 ± 9 kcal/mol
Lu2S3 + 2 Sm ⟶ Lu + LuS + 2 SmS   -49 ± 6 kcal/mol
CdF2 + MnF2: no products of lower energy found
CoCl2 + Cr ⟶ Co + CrCl2   -21 ± 1.8 kcal/mol
IrF3 + Al ⟶ Ir + AlF3   -232 ± 2 kcal/mol
UO3 + 2 Y ⟶ U + Y2O3   -163 ± 3 kcal/mol
InBr3 + LuBr3: no products of lower energy found
YF3 + Cu: no products of lower energy found

* * *

3 PbBr2 + 2 Y → 3 Pb + 2 YBr3
Formation energies (eV): PbBr2 -2.74; Y 0.00; Pb 0.00; YBr3 -8.64.
ΔE = 3×(0.00) + 2×(-8.64) − 3×(-2.74) − 2×(0.00) = -9.06 ± 0.2 eV

KCl + AcCl3: no products of lower energy found

V2O5 + Au2O3: no products of lower energy found

Rh2Se3 + Sm2Se3: no products of lower energy found